# Relaxed crystal structures (computed, machine-learned potential, ±0.05 eV per atom)

KFeTi3O8
Space group Cm (No. 8), 26 atoms in the conventional cell
Cell: a = 14.124 Å, b = 2.972 Å, c = 10.030 Å, β = 134.54 °
K ×2 at 0.4985 0.5000 0.0006
Ti ×2 at 0.6568 0.5000 0.8272
Ti ×2 at 0.3370 0.0000 0.4827
Ti ×2 at 0.6660 0.0000 0.5154
Fe ×2 at 0.3507 0.5000 0.1849
O ×2 at 0.6638 0.0000 0.7051
O ×2 at 0.3325 0.0000 0.2948
O ×2 at 0.5445 0.5000 0.3783
O ×2 at 0.4584 0.5000 0.6240
O ×2 at 0.6480 0.0000 0.9447
O ×2 at 0.3427 0.0000 0.0389
O ×2 at 0.7968 0.5000 0.6434
O ×2 at 0.2042 0.5000 0.3599
Volume 150.1 Å³ per formula unit, formation energy -37.21 eV per formula unit

TmCoC2
Space group Amm2 (No. 38), 8 atoms in the conventional cell
Cell: a = 3.431 Å, b = 4.487 Å, c = 5.979 Å
Tm ×2 at 0.0000 0.5000 0.4927
Co ×2 at 0.5000 0.5000 0.1083
C ×4 at 0.5000 0.3468 0.7994
Volume 46.0 Å³ per formula unit, formation energy -1.62 eV per formula unit